## Crystal structures of Ca3Si2O7 (computed, from a machine-learned potential, ±1.9 kcal/mol)

A) P2_1/c, 159.3 Å³ per formula unit, relative energy 1.6 kcal/mol
   Ca: 7 O at 2.27–2.93 Å
   Si: 4 O at 1.60–1.68 Å
   O: 1 to 2 Si at 1.60–1.68 Å, 2 to 4 Ca at 2.27–2.93 Å

B) Ima2, 158.4 Å³ per formula unit, relative energy 0.0 kcal/mol
   Ca: 6 to 8 O at 2.22–2.61 Å
   Si: 4 O at 1.59–1.70 Å
   O: 1 to 2 Si at 1.59–1.70 Å, 2 to 3 Ca at 2.22–2.61 Å